## Relaxed crystal structure (computed, ±0.03 eV/atom)

### Ba6In2NF
Space group Fm-3m (No. 225), 40 atoms in the conventional cell
Cell: a = 11.043 Å
Ba ×24 at 0.2575 0.5000 0.5000
In ×8 at 0.2500 0.2500 0.7500
N ×4 at 0.0000 0.5000 0.0000
F ×4 at 0.0000 0.5000 0.5000
Volume 336.7 Å³ per formula unit, formation energy -1.015 eV/atom